Crystal structure (computed, machine-learned potential, ±3 kJ/mol per atom)

Y3Al3Ga2O12
Space group Ia-3d (No. 230), 160 atoms in the conventional cell
Cell: a = 12.086 Å
Y ×24 at 0.3750 0.0000 0.7500
Al ×24 at 0.7500 0.3750 0.5000
Ga ×16 at 0.7500 0.2500 0.2500
O ×96 at 0.9465 0.1521 0.4692
Volume 220.7 Å³ per formula unit, formation energy -6611 kJ/mol